Crystal structures (calculated, from a machine-learned potential, ±0.05 eV per atom)

### ZnH6Cl2O3
Space group P-1 (No. 2), 48 atoms in the conventional cell
Cell: a = 6.397 Å, b = 6.588 Å, c = 14.055 Å, α = 91.31 °, β = 100.07 °, γ = 96.35 °
Zn ×2 at 0.8778 0.0985 0.7596; neighbours 4 Cl at 2.24–2.30 Å
Zn ×1 at 0.5000 0.5000 0.0000; neighbours 6 O at 2.05–2.09 Å
Zn ×1 at 0.5000 0.5000 0.5000; neighbours 6 O at 2.07–2.11 Å
H ×2 at 0.8544 0.7589 0.0110; neighbours 1 O at 0.97 Å
H ×2 at 0.8583 0.5889 0.9318; neighbours 1 O at 0.97 Å
H ×2 at 0.7674 0.4643 0.1654; neighbours 1 O at 0.97 Å
H ×2 at 0.5585 0.3287 0.1746; neighbours 1 O at 0.97 Å
H ×2 at 0.5332 0.1456 0.8948; neighbours 1 O at 0.97 Å
H ×2 at 0.6753 0.1401 0.9973; neighbours 1 O at 0.97 Å
H ×2 at 0.4863 0.6041 0.3104; neighbours 1 O at 0.97 Å
H ×2 at 0.7046 0.7006 0.3688; neighbours 1 O at 0.97 Å
H ×2 at 0.8577 0.5466 0.6320; neighbours 1 O at 0.97 Å
H ×2 at 0.8581 0.7441 0.5751; neighbours 1 O at 0.97 Å
H ×2 at 0.7088 0.1642 0.5102; neighbours 1 O at 0.97 Å
H ×2 at 0.5755 0.1663 0.4063; neighbours 1 O at 0.97 Å
Cl ×2 at 0.0805 0.9664 0.8840; neighbours 1 Zn at 2.24 Å
Cl ×2 at 0.8778 0.4454 0.7820; neighbours 1 Zn at 2.30 Å
Cl ×2 at 0.5327 0.9609 0.7505; neighbours 1 Zn at 2.27 Å
Cl ×2 at 0.9891 0.0673 0.6162; neighbours 1 Zn at 2.26 Å
O ×2 at 0.8052 0.6175 0.9905; neighbours 2 H at 0.97 Å, 1 Zn at 2.05 Å
O ×2 at 0.6131 0.4514 0.1458; neighbours 2 H at 0.97 Å, 1 Zn at 2.09 Å
O ×2 at 0.5692 0.2121 0.9587; neighbours 2 H at 0.97 Å, 1 Zn at 2.09 Å
O ×2 at 0.5897 0.5914 0.3683; neighbours 2 H at 0.97 Å, 1 Zn at 2.11 Å
O ×2 at 0.8101 0.5986 0.5687; neighbours 2 H at 0.97 Å, 1 Zn at 2.08 Å
O ×2 at 0.5829 0.2122 0.4729; neighbours 2 H at 0.97 Å, 1 Zn at 2.07 Å
Volume 144.8 Å³ per formula unit, formation energy -14.54 eV per formula unit

---

### Zn2H18Cl4O9
Space group P2_12_12_1 (No. 19), 132 atoms in the conventional cell
Cell: a = 6.920 Å, b = 12.447 Å, c = 17.995 Å
Zn ×4 at 0.2285 0.0077 0.4394; neighbours 6 O at 2.05–2.14 Å
Zn ×4 at 0.6834 0.0370 0.6836; neighbours 4 Cl at 2.25–2.29 Å
H ×4 at 0.8800 0.9944 0.3756; neighbours 1 O at 0.97 Å
H ×4 at 0.2529 0.7658 0.6111; neighbours 1 O at 0.98 Å
H ×4 at 0.3269 0.8101 0.4875; neighbours 1 O at 0.98 Å
H ×4 at 0.1783 0.2072 0.4855; neighbours 1 O at 0.98 Å
H ×4 at 0.2225 0.0263 0.5933; neighbours 1 O at 0.97 Å
H ×4 at 0.2326 0.9891 0.2889; neighbours 1 O at 0.97 Å
H ×4 at 0.4290 0.0376 0.3140; neighbours 1 O at 0.97 Å
H ×4 at 0.5803 0.0125 0.4998; neighbours 1 O at 0.97 Å
H ×4 at 0.1983 0.2113 0.3995; neighbours 1 O at 0.97 Å
H ×4 at 0.5830 0.1171 0.4518; neighbours 1 O at 0.98 Å
H ×4 at 0.9196 0.8866 0.4181; neighbours 1 O at 0.98 Å
H ×4 at 0.0244 0.9820 0.5645; neighbours 1 O at 0.97 Å
H ×4 at 0.3892 0.8158 0.4028; neighbours 1 O at 0.97 Å
H ×4 at 0.2180 0.2380 0.6104; neighbours 1 O at 0.97 Å
H ×4 at 0.9471 0.2287 0.7837; neighbours 1 O at 0.97 Å
H ×4 at 0.4686 0.7943 0.5958; neighbours 1 O at 0.97 Å
H ×4 at 0.3790 0.2957 0.5663; neighbours 1 O at 0.98 Å
H ×4 at 0.0536 0.3173 0.8265; neighbours 1 O at 0.97 Å
Cl ×4 at 0.7227 0.9192 0.5873; neighbours 1 Zn at 2.29 Å
Cl ×4 at 0.7726 0.9352 0.7825; neighbours 1 Zn at 2.27 Å
Cl ×4 at 0.3768 0.0960 0.6921; neighbours 1 Zn at 2.25 Å
Cl ×4 at 0.8837 0.1786 0.6661; neighbours 1 Zn at 2.26 Å
O ×4 at 0.2945 0.0294 0.3285; neighbours 2 H at 0.97 Å, 1 Zn at 2.07 Å
O ×4 at 0.9467 0.9640 0.4181; neighbours 2 H at 0.97 Å, 1 Zn at 2.06 Å
O ×4 at 0.3094 0.8490 0.4409; neighbours 2 H at 0.97 Å, 1 Zn at 2.05 Å
O ×4 at 0.1348 0.1719 0.4395; neighbours 2 H at 0.97 Å, 1 Zn at 2.14 Å
O ×4 at 0.2424 0.2762 0.5646; neighbours 2 H at 0.97 Å
O ×4 at 0.9695 0.2562 0.8335; neighbours 2 H at 0.97 Å
O ×4 at 0.3622 0.7503 0.5786; neighbours 2 H at 0.97 Å
O ×4 at 0.4988 0.0610 0.4716; neighbours 2 H at 0.97 Å, 1 Zn at 2.07 Å
O ×4 at 0.1597 0.9903 0.5520; neighbours 2 H at 0.97 Å, 1 Zn at 2.09 Å
Volume 387.5 Å³ per formula unit, formation energy -39.28 eV per formula unit